Polymorphs of Rb3PbO3 (computed, machine-learned potential, ±7 meV/atom)

1) Cm, 164.2 Å³ per formula unit, energy above the lowest 0 meV/atom; a = 7.515 Å, b = 12.038 Å, c = 7.335 Å, β = 98.3 °
   Rb: 4 to 6 O at 2.71–3.76 Å
   Pb: 3 to 4 O at 2.04–2.30 Å
   O: 1 to 2 Pb at 2.04–2.30 Å, 3 to 6 Rb at 2.71–3.76 Å
2) P2_1, 162.2 Å³ per formula unit, energy above the lowest 14 meV/atom; a = 7.677 Å, b = 6.975 Å, c = 12.199 Å, β = 96.5 °
   Rb: 4 to 6 O at 2.65–3.75 Å
   Pb: 3 to 4 O at 2.04–2.39 Å
   O: 1 to 2 Pb at 2.04–2.39 Å, 4 to 6 Rb at 2.65–3.75 Å

* * *

Polymorphs of Rb3Pm (±0.6 kcal/mol)

A) Fm-3m, 295.7 Å³ per formula unit, relative energy 0.3 kcal/mol; a = 10.576 Å
   Rb (0.250, 0.750, 0.250): 10 Rb at 4.58–5.29 Å, 4 Pm at 4.58 Å
   Rb (0.000, 0.000, 0.000): 8 Rb at 4.58 Å
   Pm (0.500, 0.000, 0.000): 8 Rb at 4.58 Å

B) I4/mmm, 297.9 Å³ per formula unit, relative energy 0.0 kcal/mol; a = 6.647 Å, c = 13.487 Å
   Rb (0.500, 0.000, 0.750): 8 Rb at 4.70–4.73 Å, 4 Pm at 4.73 Å
   Rb (0.000, 0.000, 0.500): 4 Pm at 4.70 Å, 8 Rb at 4.73 Å
   Pm (0.500, 0.500, 0.500): 12 Rb at 4.70–4.73 Å